# Polymorphs of YSi (computed, machine-learned potential, ±1.3 kJ/mol)

A) Cmcm, 42.6 Å³ per formula unit, energy above the lowest 0.0 kJ/mol; a = 4.252 Å, b = 10.491 Å, c = 3.817 Å
   Y (0.500, 0.359, 0.250): 7 Si at 2.94–3.12 Å, 10 Y at 3.52–4.25 Å
   Si (0.500, 0.076, 0.250): 2 Si at 2.49 Å, 7 Y at 2.94–3.12 Å
B) P-62m, 55.8 Å³ per formula unit, energy above the lowest 161.7 kJ/mol; a = 6.888 Å, c = 4.078 Å
   Y (0.000, 0.432, 0.000): 5 Si at 2.89–2.98 Å, 6 Y at 3.54–4.08 Å
   Si (0.000, 0.000, 0.000): 3 Y at 2.98 Å
   Si (0.333, 0.667, 0.500): 6 Y at 2.89 Å